## Relaxed crystal structures (calculated, ±0.03 eV per atom)

LiIrO2
Space group R-3m (No. 166), 12 atoms in the conventional cell
Cell: a = 3.113 Å, c = 13.788 Å
Li ×3; neighbours 6 O at 2.19 Å
Ir ×3; neighbours 6 O at 2.08 Å
O ×6; neighbours 3 Ir at 2.08 Å, 3 Li at 2.19 Å
Volume 38.6 Å³ per formula unit, formation energy -4.85 eV per formula unit

---

Li8IrO6
Space group P-1 (No. 2), 15 atoms in the conventional cell
Cell: a = 5.353 Å, b = 5.359 Å, c = 5.843 Å, α = 62.71 °, β = 63.05 °, γ = 60.40 °
Li ×2; neighbours 6 O at 2.08–2.34 Å
Li ×2; neighbours 4 O at 1.86–2.01 Å
Li ×2; neighbours 4 O at 1.86–2.02 Å
Li ×2; neighbours 4 O at 1.86–2.01 Å
Ir ×1; neighbours 6 O at 2.04–2.06 Å
O ×2; neighbours 6 Li at 1.86–2.27 Å, 1 Ir at 2.06 Å
O ×2; neighbours 6 Li at 1.86–2.32 Å, 1 Ir at 2.04 Å
O ×2; neighbours 6 Li at 1.86–2.34 Å, 1 Ir at 2.04 Å
Volume 123.8 Å³ per formula unit, formation energy -27.95 eV per formula unit

---

Li2IrO3
Space group P1 (No. 1), 60 atoms in the conventional cell
Cell: a = 4.932 Å, b = 4.936 Å, c = 24.162 Å, α = 88.79 °, β = 85.50 °, γ = 63.80 °
Li ×1; neighbours 6 O at 2.00–2.16 Å
Li ×1; neighbours 6 O at 2.10–2.16 Å
Li ×1; neighbours 6 O at 1.98–2.22 Å
Li ×1; neighbours 6 O at 1.98–2.22 Å
Li ×1; neighbours 6 O at 1.99–2.16 Å
Li ×1; neighbours 6 O at 2.00–2.23 Å
Li ×1; neighbours 6 O at 1.97–2.24 Å
Li ×1; neighbours 6 O at 2.01–2.24 Å
Li ×1; neighbours 6 O at 1.99–2.13 Å
Li ×1; neighbours 6 O at 2.01–2.23 Å
Li ×1; neighbours 6 O at 1.98–2.23 Å
Li ×1; neighbours 6 O at 2.01–2.23 Å
Li ×1; neighbours 6 O at 2.00–2.13 Å
Li ×1; neighbours 6 O at 2.01–2.23 Å
Li ×1; neighbours 6 O at 1.98–2.24 Å
Li ×1; neighbours 6 O at 2.00–2.23 Å
Li ×1; neighbours 6 O at 1.99–2.13 Å
Li ×1; neighbours 6 O at 1.97–2.23 Å
Li ×1; neighbours 6 O at 2.00–2.24 Å
Li ×1; neighbours 6 O at 2.00–2.23 Å
Ir ×1; neighbours 6 O at 2.00–2.07 Å, 1 Ir at 2.58 Å
Ir ×1; neighbours 6 O at 2.00–2.06 Å, 1 Ir at 2.58 Å
Ir ×1; neighbours 6 O at 2.00–2.07 Å, 1 Ir at 2.58 Å
Ir ×1; neighbours 6 O at 2.00–2.06 Å, 1 Ir at 2.58 Å
Ir ×1; neighbours 6 O at 2.00–2.06 Å, 1 Ir at 2.58 Å
Ir ×1; neighbours 6 O at 2.00–2.06 Å, 1 Ir at 2.58 Å
Ir ×1; neighbours 6 O at 2.00–2.06 Å, 1 Ir at 2.58 Å
Ir ×1; neighbours 6 O at 2.00–2.06 Å, 1 Ir at 2.58 Å
Ir ×1; neighbours 6 O at 2.00–2.05 Å, 1 Ir at 2.58 Å
Ir ×1; neighbours 6 O at 2.00–2.06 Å, 1 Ir at 2.58 Å
O ×1; neighbours 4 Li at 1.98–2.16 Å, 2 Ir at 2.01 Å
O ×1; neighbours 4 Li at 2.00–2.22 Å, 2 Ir at 2.00–2.06 Å
O ×1; neighbours 2 Ir at 2.00–2.05 Å, 4 Li at 2.00–2.22 Å
O ×1; neighbours 2 Ir at 2.00–2.05 Å, 4 Li at 2.00–2.22 Å
O ×1; neighbours 4 Li at 1.98–2.16 Å, 2 Ir at 2.01 Å
O ×1; neighbours 4 Li at 1.99–2.22 Å, 2 Ir at 2.00–2.06 Å
O ×1; neighbours 2 Ir at 2.00–2.07 Å, 4 Li at 2.00–2.12 Å
O ×1; neighbours 2 Ir at 2.00–2.06 Å, 4 Li at 2.00–2.22 Å
O ×1; neighbours 4 Li at 1.97–2.24 Å, 2 Ir at 2.01 Å
O ×1; neighbours 2 Ir at 2.00–2.05 Å, 4 Li at 2.00–2.24 Å
O ×1; neighbours 4 Li at 1.98–2.23 Å, 2 Ir at 2.01 Å
O ×1; neighbours 4 Li at 1.99–2.12 Å, 2 Ir at 2.00–2.06 Å
O ×1; neighbours 4 Li at 2.00–2.12 Å, 2 Ir at 2.00–2.06 Å
O ×1; neighbours 2 Ir at 2.00–2.05 Å, 4 Li at 2.00–2.23 Å
O ×1; neighbours 4 Li at 1.98–2.23 Å, 2 Ir at 2.01 Å
O ×1; neighbours 2 Ir at 2.00–2.05 Å, 4 Li at 2.00–2.23 Å
O ×1; neighbours 4 Li at 1.98–2.23 Å, 2 Ir at 2.01 Å
O ×1; neighbours 4 Li at 2.00–2.12 Å, 2 Ir at 2.00–2.06 Å
O ×1; neighbours 4 Li at 2.00–2.12 Å, 2 Ir at 2.00–2.06 Å
O ×1; neighbours 4 Li at 1.98–2.23 Å, 2 Ir at 2.01 Å
O ×1; neighbours 2 Ir at 2.00–2.05 Å, 4 Li at 2.00–2.24 Å
O ×1; neighbours 4 Li at 2.00–2.21 Å, 2 Ir at 2.00–2.05 Å
O ×1; neighbours 4 Li at 1.98–2.23 Å, 2 Ir at 2.00 Å
O ×1; neighbours 2 Ir at 2.00–2.06 Å, 4 Li at 2.00–2.13 Å
O ×1; neighbours 4 Li at 1.99–2.22 Å, 2 Ir at 2.00–2.05 Å
O ×1; neighbours 4 Li at 2.00–2.13 Å, 2 Ir at 2.00–2.06 Å
O ×1; neighbours 4 Li at 1.98–2.23 Å, 2 Ir at 2.01 Å
O ×1; neighbours 4 Li at 1.97–2.24 Å, 2 Ir at 2.01 Å
O ×1; neighbours 2 Ir at 2.00–2.06 Å, 4 Li at 2.00–2.23 Å
O ×1; neighbours 2 Ir at 2.00–2.07 Å, 4 Li at 2.00–2.12 Å
Volume 52.6 Å³ per formula unit, formation energy -9.35 eV per formula unit

---

LiSr3IrO6
Space group C2/c (No. 15), 44 atoms in the conventional cell
Cell: a = 9.302 Å, b = 9.625 Å, c = 6.593 Å, β = 93.36 °
Sr ×8; neighbours 8 O at 2.46–2.77 Å
Sr ×4; neighbours 8 O at 2.45–2.75 Å
Li ×4; neighbours 6 O at 2.22–2.30 Å
Ir ×4; neighbours 6 O at 1.94–1.99 Å
O ×8; neighbours 1 Ir at 1.94 Å, 1 Li at 2.30 Å, 4 Sr at 2.48–2.77 Å
O ×8; neighbours 1 Ir at 1.99 Å, 1 Li at 2.22 Å, 4 Sr at 2.45–2.74 Å
O ×8; neighbours 1 Ir at 1.99 Å, 1 Li at 2.23 Å, 4 Sr at 2.46–2.75 Å
Volume 147.3 Å³ per formula unit, formation energy -26.14 eV per formula unit


## Relaxed crystal structures (±5 kJ/mol per atom)

### LiPm2Ir
Space group Fm-3m (No. 225), 16 atoms in the conventional cell
Cell: a = 7.038 Å
Li ×4 at 0.5000 0.5000 0.5000
Pm ×8 at 0.2500 0.2500 0.7500
Ir ×4 at 0.5000 0.0000 0.5000
Volume 87.1 Å³ per formula unit, formation energy -161 kJ/mol

### LiSc2Ir
Space group Fm-3m (No. 225), 16 atoms in the conventional cell
Cell: a = 6.504 Å
Li ×4 at 0.0000 0.0000 0.5000
Sc ×8 at 0.7500 0.7500 0.7500
Ir ×4 at 0.0000 0.0000 0.0000
Volume 68.8 Å³ per formula unit, formation energy -235 kJ/mol

### LiIrSi2
Space group P-1 (No. 2), 4 atoms in the conventional cell
Cell: a = 2.875 Å, b = 4.141 Å, c = 5.000 Å, α = 91.80 °, β = 105.11 °, γ = 109.35 °
Li ×1 at 0.0000 0.0000 0.0000
Si ×2 at 0.3386 0.4639 0.7355
Ir ×1 at 0.5000 0.0000 0.5000
Volume 53.8 Å³ per formula unit, formation energy -152 kJ/mol

### LiIr2Si
Space group Fm-3m (No. 225), 16 atoms in the conventional cell
Cell: a = 5.750 Å
Li ×4 at 0.5000 0.0000 0.5000
Si ×4 at 0.5000 0.5000 0.5000
Ir ×8 at 0.2500 0.7500 0.2500
Volume 47.5 Å³ per formula unit, formation energy -241 kJ/mol

### LiIr2Sn
Space group Fm-3m (No. 225), 16 atoms in the conventional cell
Cell: a = 6.129 Å
Li ×4 at 0.0000 0.5000 0.0000
Sn ×4 at 0.5000 0.5000 0.0000
Ir ×8 at 0.2500 0.7500 0.7500
Volume 57.6 Å³ per formula unit, formation energy -104 kJ/mol

### Li2IrSn
Space group Fm-3m (No. 225), 16 atoms in the conventional cell
Cell: a = 6.030 Å
Li ×8 at 0.2500 0.7500 0.2500
Sn ×4 at 0.0000 0.0000 0.5000
Ir ×4 at 0.5000 0.5000 0.0000
Volume 54.8 Å³ per formula unit, formation energy -69 kJ/mol